## Crystal structures (calculated, machine-learned potential, ±0.03 eV/atom)

### YbF3
Space group I4/mmm (No. 139), 8 atoms in the conventional cell
Cell: a = 3.556 Å, c = 6.323 Å
Yb ×2 at 0.0000 0.0000 0.0000; neighbours 12 F at 2.38–2.51 Å
F ×4 at 0.5000 0.0000 0.7500; neighbours 4 Yb at 2.38 Å
F ×2 at 0.0000 0.0000 0.5000; neighbours 4 Yb at 2.51 Å
Volume 40.0 Å³ per formula unit, formation energy -3.917 eV/atom

### YbF3
Space group Pnma (No. 62), 16 atoms in the conventional cell
Cell: a = 6.193 Å, b = 6.756 Å, c = 4.383 Å
Yb ×4 at 0.1322 0.2500 0.9441; neighbours 9 F at 2.23–2.57 Å
F ×4 at 0.4746 0.2500 0.0985; neighbours 3 Yb at 2.23–2.57 Å
F ×8 at 0.6649 0.5629 0.3706; neighbours 3 Yb at 2.25–2.27 Å
Volume 45.9 Å³ per formula unit, formation energy -4.243 eV/atom

### ZnF2
Space group Pbcn (No. 60), 12 atoms in the conventional cell
Cell: a = 4.660 Å, b = 5.633 Å, c = 5.119 Å
Zn ×4 at 0.0000 0.6631 0.7500; neighbours 6 F at 1.98–2.08 Å
F ×8 at 0.2302 0.6123 0.0805; neighbours 3 Zn at 1.98–2.08 Å
Volume 33.6 Å³ per formula unit, formation energy -2.666 eV/atom

### Zn3ZrF6
Space group P-1 (No. 2), 10 atoms in the conventional cell
Cell: a = 5.083 Å, b = 5.107 Å, c = 8.782 Å, α = 73.46 °, β = 87.04 °, γ = 76.98 °
Zr ×1 at 0.0000 0.0000 0.0000; neighbours 6 F at 2.00 Å
Zn ×1 at 0.5000 0.5000 0.0000; neighbours 6 F at 1.99–2.06 Å
Zn ×1 at 0.0000 0.0000 0.5000; neighbours 2 Zn at 2.55 Å
Zn ×1 at 0.0000 0.5000 0.5000; neighbours 2 Zn at 2.55 Å
F ×2 at 0.7510 0.3216 0.8482; neighbours 1 Zr at 2.02 Å, 1 Zn at 2.06 Å
F ×2 at 0.7478 0.7501 1.0000; neighbours 1 Zn at 1.99 Å, 1 Zr at 2.00 Å
F ×2 at 0.7578 0.1713 0.1518; neighbours 1 Zr at 2.02 Å, 1 Zn at 2.06 Å
Volume 212.9 Å³ per formula unit, formation energy -2.466 eV/atom

### ZrF4
Space group P2_1/c (No. 14), 20 atoms in the conventional cell
Cell: a = 5.553 Å, b = 5.571 Å, c = 7.925 Å, β = 106.01 °
Zr ×4 at 0.2881 0.3329 0.8296; neighbours 8 F at 2.03–2.18 Å
F ×4 at 0.6414 0.3424 0.0216; neighbours 2 Zr at 2.13 Å
F ×4 at 0.5048 0.5394 0.7082; neighbours 2 Zr at 2.07 Å
F ×4 at 0.9814 0.5420 0.7341; neighbours 2 Zr at 2.03–2.17 Å
F ×4 at 0.1865 0.2411 0.0483; neighbours 2 Zr at 2.03–2.18 Å
Volume 58.9 Å³ per formula unit, formation energy -3.977 eV/atom

### ZrF4
Space group P4_2/m (No. 84), 40 atoms in the conventional cell
Cell: a = 7.866 Å, c = 7.688 Å
Zr ×8 at 0.1806 0.3174 0.2303; neighbours 8 F at 2.03–2.18 Å
F ×4 at 0.8282 0.2087 0.5000; neighbours 2 Zr at 2.12 Å
F ×8 at 0.0598 0.7883 0.1928; neighbours 2 Zr at 2.09–2.13 Å
F ×8 at 0.4371 0.2966 0.7871; neighbours 2 Zr at 2.03–2.18 Å
F ×4 at 0.0000 0.5000 0.2983; neighbours 2 Zr at 2.09 Å
F ×4 at 0.8358 0.5384 0.0000; neighbours 2 Zr at 2.11 Å
F ×4 at 0.3184 0.8052 0.0000; neighbours 2 Zr at 2.08 Å
Volume 59.5 Å³ per formula unit, formation energy -3.977 eV/atom

### ZrF4
Space group C2/c (No. 15), 60 atoms in the conventional cell
Cell: a = 11.753 Å, b = 9.922 Å, c = 7.681 Å, β = 126.17 °
Zr ×4 at 0.0000 0.2143 0.2500; neighbours 8 F at 2.07–2.17 Å
Zr ×8 at 0.2055 0.4287 0.8333; neighbours 8 F at 2.05–2.13 Å
F ×4 at 0.2500 0.7500 0.5000; neighbours 2 Zr at 2.07 Å
F ×4 at 0.0000 0.6064 0.2500; neighbours 2 Zr at 2.13 Å
F ×8 at 0.8909 0.2928 0.9252; neighbours 2 Zr at 2.10–2.17 Å
F ×8 at 0.3827 0.5542 0.0443; neighbours 2 Zr at 2.09–2.13 Å
F ×8 at 0.7877 0.5294 0.8936; neighbours 2 Zr at 2.05–2.09 Å
F ×8 at 0.1185 0.6205 0.7829; neighbours 2 Zr at 2.07–2.09 Å
F ×8 at 0.1233 0.8465 0.6504; neighbours 2 Zr at 2.09–2.10 Å
Volume 60.3 Å³ per formula unit, formation energy -3.974 eV/atom

### Fe
Space group Im-3m (No. 229), 2 atoms in the conventional cell
Cell: a = 2.844 Å
Fe ×2 at 0.0000 0.0000 0.0000; neighbours 14 Fe at 2.46–2.84 Å
Volume 11.5 Å³ per formula unit, formation energy 0.000 eV/atom

* * *

## Crystal structures (±0.05 eV/atom)

Fe3Ga
Space group Cmmm (No. 65), 8 atoms in the conventional cell
Cell: a = 3.089 Å, b = 4.050 Å, c = 7.862 Å
Ga ×2 at 0.5000 0.5000 0.0000; neighbours 8 Fe at 2.52–2.84 Å, 4 Ga at 2.55 Å
Fe ×4 at 0.5000 0.0000 0.7469; neighbours 10 Fe at 2.48–3.09 Å, 4 Ga at 2.52–2.84 Å
Fe ×2 at 0.5000 0.5000 0.5000; neighbours 14 Fe at 2.48–3.09 Å
Volume 49.2 Å³ per formula unit, formation energy -0.003 eV/atom

---

GdFe4Ga8
Space group I4/mmm (No. 139), 26 atoms in the conventional cell
Cell: a = 8.703 Å, c = 5.059 Å
Gd ×2 at 0.0000 0.0000 0.0000; neighbours 12 Ga at 2.96–3.19 Å, 8 Fe at 3.33 Å
Ga ×8 at 0.0000 0.7768 0.5000; neighbours 4 Fe at 2.53 Å, 6 Ga at 2.73–2.78 Å, 2 Gd at 3.19 Å
Ga ×8 at 0.0000 0.3404 0.0000; neighbours 4 Fe at 2.64 Å, 5 Ga at 2.73–2.78 Å, 1 Gd at 2.96 Å
Fe ×8 at 0.2500 0.2500 0.2500; neighbours 8 Ga at 2.53–2.64 Å, 2 Fe at 2.53 Å, 2 Gd at 3.33 Å
Volume 191.6 Å³ per formula unit, formation energy -0.312 eV/atom
Same arrangement of atoms: ThMn4Al8, NpCr4Al8, ScFe4Al8, GdFe4Al8

---

GdFe6Ga6
Space group Fmmm (No. 69), 52 atoms in the conventional cell
Cell: a = 5.205 Å, b = 12.011 Å, c = 12.222 Å
Gd ×4 at 0.5000 0.0000 0.5000; neighbours 8 Ga at 3.02–3.27 Å, 12 Fe at 3.17–3.32 Å
Ga ×8 at 0.7500 0.2500 0.5000; neighbours 4 Fe at 2.56 Å, 6 Ga at 2.60–2.78 Å, 2 Gd at 3.27 Å
Ga ×16 at 0.5000 0.3323 0.1840; neighbours 6 Fe at 2.53–2.90 Å, 3 Ga at 2.55–2.78 Å, 1 Gd at 3.02 Å
Fe ×16 at 0.0000 0.1032 0.3920; neighbours 4 Fe at 2.48–2.64 Å, 6 Ga at 2.56–2.90 Å, 2 Gd at 3.17 Å
Fe ×8 at 0.7500 0.0000 0.2500; neighbours 6 Fe at 2.50–2.60 Å, 4 Ga at 2.53 Å, 2 Gd at 3.32 Å
Volume 191.0 Å³ per formula unit, formation energy -0.193 eV/atom